## Crystal structure (computed, ±0.05 eV/atom)

### Lu2Rh9B6
Space group P6/mmm (No. 191), 17 atoms in the conventional cell
Cell: a = 5.517 Å, c = 8.490 Å
Lu ×2 at 0.0000 0.0000 0.7039
B ×2 at 0.3333 0.6667 0.0000
B ×4 at 0.3333 0.6667 0.6678
Rh ×6 at 0.5000 0.0000 0.8354
Rh ×3 at 0.5000 0.0000 0.5000
Volume 223.8 Å³ per formula unit, formation energy -0.594 eV/atom
Same arrangement of atoms: Dy2Rh9B6, Er2Rh9B6, Y2Rh9B6, Tb2Rh9B6


### LuRh4B4
Space group Ccce (No. 68), 108 atoms in the conventional cell, origin choice 2
Cell: a = 7.412 Å, b = 22.191 Å, c = 7.438 Å
Lu ×4 at 0.5000 0.7500 0.2500
Lu ×8 at 0.5000 0.0825 0.2500
B ×16 at 0.3531 0.1973 0.0846
B ×16 at 0.6683 0.9714 0.3879
B ×16 at 0.6377 0.8603 0.0792
Rh ×16 at 0.6474 0.7935 0.6277
Rh ×16 at 0.6530 0.8755 0.3665
Rh ×16 at 0.6187 0.9584 0.0957
Volume 102.0 Å³ per formula unit, formation energy −0.570 eV/atom